## Lowest-energy products of mixtures of solids, 0 K (computed, machine-learned potential)

2 EuS + 2 GeS → Ge + Eu2GeS4   −43 ± 30 kJ/mol
Co2S3 + 2 Pm → 2 Co + Pm2S3   −889 ± 20 kJ/mol


## EuS2 polymorphs (±7 meV/atom)

A) P1, 73.4 Å³ per formula unit, energy above the lowest 210 meV/atom
   Eu: 10 S at 2.93–3.57 Å
   Eu: 9 S at 2.90–3.70 Å
   S: 2 S at 2.09 Å, 5 Eu at 2.93–3.70 Å
   S: 5 Eu at 2.94–3.43 Å
   S: 1 S at 2.10 Å, 5 Eu at 2.90–3.43 Å
   S: 1 S at 2.09 Å, 4 Eu at 2.95–3.32 Å

B) P2_1/c, 61.4 Å³ per formula unit, energy above the lowest 0 meV/atom
   Eu: 9 S at 2.78–3.09 Å
   S: 1 S at 2.13 Å, 4 Eu at 2.80–3.09 Å
   S: 5 Eu at 2.78–3.02 Å

C) P4/nmm, 60.1 Å³ per formula unit, energy above the lowest 78 meV/atom
   Eu: 9 S at 2.82–2.96 Å
   S: 4 Eu at 2.96 Å
   S: 5 Eu at 2.82–2.86 Å


## Lowest-energy products of mixtures of solids, 0 K

Eu2S3 + Fe → 2 EuS + FeS   -75 ± 20 kJ/mol
OsO2 + NiO: no products of lower energy found
RhF3 + TlF3: no products of lower energy found
Na2Te + Tm2Te3: no products of lower energy found
AcI3 + FeI2: no products of lower energy found
HoCl3 + PCl5: no products of lower energy found
2 Tc2O7 + 7 Pu → 4 Tc + 7 PuO2   -5190 ± 50 kJ/mol
AsCl3 + 3 Tl → As + 3 TlCl   -282 ± 13 kJ/mol